# VP3O9 polymorphs (computed, machine-learned potential, ±8 kJ/mol)

1) P-1, 167.3 Å³ per formula unit, energy above the lowest 104.1 kJ/mol; a = 9.261 Å, b = 9.310 Å, c = 9.516 Å, α = 104.7 °, β = 109.5 °, γ = 108.9 °
   V: 6 O at 1.91–2.13 Å
   P: 4 O at 1.44–1.63 Å
   O: 1 to 2 P at 1.44–1.63 Å, 0 to 2 V at 1.91–2.13 Å
2) P2_12_12_1, 156.4 Å³ per formula unit, energy above the lowest 28.6 kJ/mol; a = 8.327 Å, b = 8.379 Å, c = 8.964 Å
   V: 6 O at 1.96–2.07 Å
   P: 4 O at 1.48–1.61 Å
   O: 1 to 2 P at 1.48–1.61 Å, 0 to 1 V at 1.96–2.07 Å
3) Cc, 156.5 Å³ per formula unit, energy above the lowest 0.0 kJ/mol; a = 13.157 Å, b = 19.046 Å, c = 9.411 Å, β = 127.2 °
   V: 6 O at 1.96–2.04 Å
   P: 4 O at 1.48–1.59 Å
   O: 1 to 2 P at 1.48–1.59 Å, 0 to 1 V at 1.96–2.04 Å


# VP4O12 polymorphs (±11 kJ/mol)

A) Pbcn, 224.7 Å³ per formula unit, relative energy 8.2 kJ/mol; a = 12.737 Å, b = 7.965 Å, c = 8.859 Å
   V: 6 O at 1.87–1.97 Å
   P: 4 O at 1.44–1.62 Å
   O: 1 to 2 P at 1.44–1.62 Å, 0 to 1 V at 1.87–1.97 Å
B) C2/c, 201.7 Å³ per formula unit, relative energy 33.7 kJ/mol; a = 11.453 Å, b = 8.097 Å, c = 9.744 Å, β = 116.7 °
   V: 6 O at 1.83–1.97 Å
   P: 4 O at 1.44–1.62 Å
   O: 1 to 2 P at 1.44–1.62 Å, 0 to 1 V at 1.83–1.97 Å
C) C2/m, 259.6 Å³ per formula unit, relative energy 50.3 kJ/mol; a = 16.672 Å, b = 12.422 Å, c = 5.125 Å, β = 102.0 °
   V: 6 O at 1.81–1.98 Å
   P: 4 O at 1.44–1.62 Å
   O: 1 to 2 P at 1.44–1.62 Å, 0 to 1 V at 1.81–1.98 Å
D) P-1, 215.5 Å³ per formula unit, relative energy 0.0 kJ/mol; a = 7.223 Å, b = 8.058 Å, c = 9.067 Å, α = 112.0 °, β = 90.0 °, γ = 116.0 °
   V: 6 O at 1.78–1.96 Å
   P: 4 O at 1.45–1.61 Å
   O: 1 to 2 P at 1.45–1.61 Å, 0 to 1 V at 1.78–1.96 Å


# VP5O15 polymorphs (±7 meV/atom)

A) Pc, 317.4 Å³ per formula unit, relative energy 0 meV/atom; a = 5.060 Å, b = 10.538 Å, c = 12.726 Å, β = 110.7 °
   V: 6 O at 1.97–2.03 Å
   P: 4 O at 1.44–1.61 Å
   O: 1 to 2 P at 1.44–1.61 Å, 0 to 1 V at 1.97–2.03 Å, 0 to 1 O at 1.47 Å

B) P2_1/m, 288.0 Å³ per formula unit, relative energy 19 meV/atom; a = 5.076 Å, b = 13.444 Å, c = 8.642 Å, β = 102.3 °
   V: 6 O at 1.81–1.97 Å
   P: 4 O at 1.44–1.62 Å
   O: 1 to 2 P at 1.44–1.62 Å, 0 to 1 V at 1.81–1.97 Å


# VPO4F polymorphs

1) C2/c, 78.9 Å³ per formula unit, relative energy 0 meV/atom; a = 7.154 Å, b = 7.050 Å, c = 7.099 Å, β = 118.1 °
   V: 4 O at 1.83–1.91 Å, 2 F at 1.93 Å
   P: 4 O at 1.52–1.54 Å
   O: 1 P at 1.52–1.54 Å, 1 V at 1.83–1.91 Å
   F: 2 V at 1.93 Å
2) P1, 78.2 Å³ per formula unit, relative energy 657 meV/atom; a = 4.640 Å, b = 4.763 Å, c = 8.162 Å, α = 86.5 °, β = 82.0 °, γ = 61.2 °
   V: 2 to 6 O at 1.76–2.09 Å, 0 to 2 F at 1.73 Å
   P: 3 O at 1.53–1.57 Å
   O: 0 to 1 P at 1.53–1.57 Å, 1 V at 1.76–2.09 Å, 0 to 1 O at 1.31 Å
   F: 1 V at 1.73 Å
3) P-1, 81.5 Å³ per formula unit, relative energy 8 meV/atom; a = 5.064 Å, b = 5.097 Å, c = 7.194 Å, α = 108.2 °, β = 109.6 °, γ = 94.2 °
   V: 4 O at 1.82–1.92 Å, 2 F at 1.92 Å
   P: 4 O at 1.51–1.55 Å
   O: 1 P at 1.51–1.55 Å, 1 V at 1.82–1.92 Å
   F: 2 V at 1.92 Å